Relaxed crystal structures (calculated, ±1.2 kcal/mol per atom)

### Yb2CuGe6
Space group Amm2 (No. 38), 18 atoms in the conventional cell
Cell: a = 4.055 Å, b = 3.965 Å, c = 21.339 Å
Yb ×2 at 0.0000 0.0000 0.9957; neighbours 10 Ge at 2.96–3.11 Å, 6 Yb at 3.97–4.06 Å
Yb ×2 at 0.0000 0.5000 0.8323; neighbours 10 Ge at 3.05–3.34 Å, 4 Cu at 3.08 Å, 6 Yb at 3.97–4.06 Å
Cu ×2 at 0.5000 0.0000 0.7759; neighbours 5 Ge at 2.34–2.42 Å, 4 Yb at 3.08 Å
Ge ×2 at 0.0000 0.0000 0.7144; neighbours 2 Cu at 2.42 Å, 5 Ge at 2.47–2.84 Å, 2 Yb at 3.20 Å
Ge ×2 at 0.0000 0.0000 0.5987; neighbours 5 Ge at 2.47–2.84 Å, 2 Yb at 2.96 Å
Ge ×2 at 0.5000 0.5000 0.9566; neighbours 2 Ge at 2.50 Å, 6 Yb at 2.96–3.34 Å
Ge ×2 at 0.5000 0.0000 0.8853; neighbours 1 Cu at 2.34 Å, 2 Ge at 2.50 Å, 6 Yb at 3.05–3.11 Å
Ge ×2 at 0.5000 0.5000 0.5971; neighbours 5 Ge at 2.47–2.84 Å, 2 Yb at 2.97 Å
Ge ×2 at 0.5000 0.5000 0.7130; neighbours 2 Cu at 2.39 Å, 5 Ge at 2.47–2.84 Å, 2 Yb at 3.25 Å
Volume 171.6 Å³ per formula unit, formation energy -71 kcal/mol

---

### YbCuGe
Space group P6_3mc (No. 186), 6 atoms in the conventional cell
Cell: a = 4.208 Å, c = 7.090 Å
Yb ×2 at 0.0000 0.0000 0.4984; neighbours 6 Cu at 2.89–3.14 Å, 6 Ge at 2.92–3.10 Å, 8 Yb at 3.55–4.21 Å
Cu ×2 at 0.3333 0.6667 0.7178; neighbours 3 Ge at 2.46 Å, 6 Yb at 2.89–3.14 Å
Ge ×2 at 0.3333 0.6667 0.2710; neighbours 3 Cu at 2.46 Å, 6 Yb at 2.92–3.10 Å
Volume 54.4 Å³ per formula unit, formation energy -39 kcal/mol
Same arrangement of atoms: LaZnGa, PrAuGe, YZnGa, CeCuSn

Relaxed crystal structures (±5 kJ/mol per atom)

### YbCu2Ge2
Space group I4/mmm (No. 139), 10 atoms in the conventional cell
Cell: a = 4.034 Å, c = 10.234 Å
Yb ×2 at 0.5000 0.5000 0.5000; neighbours 8 Ge at 3.10 Å, 8 Cu at 3.26 Å, 4 Yb at 4.03 Å
Cu ×4 at 0.5000 0.0000 0.7500; neighbours 4 Ge at 2.42 Å, 4 Cu at 2.85 Å, 4 Yb at 3.26 Å
Ge ×4 at 0.0000 0.0000 0.6189; neighbours 4 Cu at 2.42 Å, 1 Ge at 2.43 Å, 4 Yb at 3.10 Å
Volume 83.3 Å³ per formula unit, formation energy -221 kJ/mol
Same arrangement of atoms: PuMn2Si2, ThAu2Si2, CaCu2P2, YAu2Si2

---

### Yb3Cu4Ge4
Space group Immm (No. 71), 22 atoms in the conventional cell
Cell: a = 4.144 Å, b = 6.612 Å, c = 13.696 Å
Yb ×2 at 0.5000 0.5000 0.0000; neighbours 6 Ge at 2.92–2.98 Å, 8 Cu at 3.36 Å, 6 Yb at 3.75–4.14 Å
Yb ×4 at 0.5000 0.0000 0.8710; neighbours 8 Ge at 2.95–3.52 Å, 6 Cu at 2.97–3.03 Å, 5 Yb at 3.53–4.14 Å
Cu ×8 at 0.5000 0.8098 0.6701; neighbours 4 Ge at 2.46–2.56 Å, 3 Cu at 2.52–3.12 Å, 5 Yb at 2.97–3.36 Å
Ge ×4 at 0.5000 0.5000 0.7824; neighbours 6 Cu at 2.51–2.56 Å, 5 Yb at 2.95–3.52 Å
Ge ×4 at 0.5000 0.3108 0.5000; neighbours 2 Cu at 2.46 Å, 1 Ge at 2.50 Å, 6 Yb at 2.92–3.00 Å
Volume 187.6 Å³ per formula unit, formation energy -570 kJ/mol

---

### ZrCuGe2
Space group P4/nmm (No. 129), 8 atoms in the conventional cell, origin choice 2
Cell: a = 3.784 Å, c = 9.076 Å
Zr ×2 at 0.7500 0.7500 0.7622; neighbours 8 Ge at 2.79–2.87 Å, 4 Cu at 3.04 Å, 4 Zr at 3.78 Å
Cu ×2 at 0.2500 0.7500 0.5000; neighbours 4 Ge at 2.46 Å, 4 Cu at 2.68 Å, 4 Zr at 3.04 Å
Ge ×2 at 0.2500 0.7500 0.0000; neighbours 4 Ge at 2.68 Å, 4 Zr at 2.87 Å
Ge ×2 at 0.7500 0.7500 0.3262; neighbours 4 Cu at 2.46 Å, 4 Zr at 2.79 Å
Volume 65.0 Å³ per formula unit, formation energy -212 kJ/mol
Same arrangement of atoms: LuCuSb2, YCuAs2, TmCuAs2, UCuAs2